# Relaxed crystal structures (calculated, ±0.03 eV per atom)

Gd3AsO7
Space group Pnma (No. 62), 44 atoms in the conventional cell
Cell: a = 7.287 Å, b = 10.459 Å, c = 7.174 Å
Gd ×4; neighbours 8 O at 2.29–2.70 Å
Gd ×8; neighbours 7 O at 2.20–2.49 Å
As ×4; neighbours 6 O at 1.82–1.90 Å
O ×8; neighbours 1 As at 1.83 Å, 3 Gd at 2.34–2.61 Å
O ×8; neighbours 1 As at 1.82 Å, 3 Gd at 2.34–2.70 Å
O ×4; neighbours 2 As at 1.90 Å, 2 Gd at 2.49 Å
O ×8; neighbours 4 Gd at 2.20–2.29 Å
Volume 136.7 Å³ per formula unit, formation energy -35.02 eV per formula unit

Gd3As5O12
Space group P1 (No. 1), 40 atoms in the conventional cell
Cell: a = 9.152 Å, b = 9.162 Å, c = 9.173 Å, α = 109.22 °, β = 109.59 °, γ = 109.50 °
Gd ×1; neighbours 8 O at 2.26–2.70 Å
Gd ×1; neighbours 8 O at 2.33–2.52 Å
Gd ×1; neighbours 8 O at 2.26–2.71 Å
Gd ×1; neighbours 8 O at 2.26–2.79 Å
Gd ×1; neighbours 8 O at 2.28–2.72 Å
Gd ×1; neighbours 8 O at 2.25–2.59 Å
As ×1; neighbours 3 O at 1.75–1.86 Å
As ×1; neighbours 3 O at 1.73–1.89 Å
As ×1; neighbours 3 O at 1.74–1.90 Å
As ×1; neighbours 3 O at 1.75–1.87 Å
As ×1; neighbours 3 O at 1.76–2.00 Å
As ×1; neighbours 3 O at 1.74–1.89 Å
As ×1; neighbours 3 O at 1.74–1.90 Å
As ×1; neighbours 3 O at 1.76–2.00 Å
As ×1; neighbours 3 O at 1.72–1.89 Å
As ×1; neighbours 3 O at 1.73–1.90 Å
O ×1; neighbours 1 As at 1.76 Å, 2 Gd at 2.26–2.35 Å
O ×1; neighbours 1 As at 1.73 Å, 2 Gd at 2.32 Å
O ×1; neighbours 1 As at 1.76 Å, 2 Gd at 2.27 Å
O ×1; neighbours 2 As at 1.88–1.90 Å, 2 Gd at 2.58–2.71 Å
O ×1; neighbours 1 As at 1.76 Å, 2 Gd at 2.36–2.46 Å
O ×1; neighbours 2 As at 1.88–1.90 Å, 2 Gd at 2.61–2.68 Å
O ×1; neighbours 1 As at 1.73 Å, 2 Gd at 2.46–2.52 Å
O ×1; neighbours 1 As at 1.76 Å, 2 Gd at 2.39–2.50 Å
O ×1; neighbours 1 As at 1.74 Å, 2 Gd at 2.27–2.34 Å
O ×1; neighbours 1 As at 1.74 Å, 2 Gd at 2.26–2.31 Å
O ×1; neighbours 1 As at 1.74 Å, 2 Gd at 2.26–2.31 Å
O ×1; neighbours 1 As at 1.75 Å, 2 Gd at 2.31–2.34 Å
O ×1; neighbours 1 As at 1.76 Å, 2 Gd at 2.45 Å
O ×1; neighbours 2 As at 1.87–2.00 Å, 2 Gd at 2.53–2.64 Å
O ×1; neighbours 1 As at 1.76 Å, 2 Gd at 2.39–2.54 Å
O ×1; neighbours 2 As at 1.89 Å, 2 Gd at 2.59–2.79 Å
O ×1; neighbours 1 As at 1.75 Å, 2 Gd at 2.25 Å
O ×1; neighbours 1 As at 1.75 Å, 2 Gd at 2.28–2.32 Å
O ×1; neighbours 1 As at 1.75 Å, 2 Gd at 2.28–2.33 Å
O ×1; neighbours 1 As at 1.76 Å, 2 Gd at 2.26–2.32 Å
O ×1; neighbours 1 As at 1.75 Å, 2 Gd at 2.25–2.31 Å
O ×1; neighbours 1 As at 1.72 Å, 2 Gd at 2.42–2.48 Å
O ×1; neighbours 2 As at 1.86–2.00 Å, 2 Gd at 2.56–2.70 Å
O ×1; neighbours 2 As at 1.89 Å, 2 Gd at 2.57–2.72 Å
Volume 296.4 Å³ per formula unit, formation energy -47.90 eV per formula unit